Relaxed crystal structures (calculated, machine-learned potential, ±0.04 eV per atom)

TmBO3
Space group Ama2 (No. 40), 20 atoms in the conventional cell
Cell: a = 8.400 Å, b = 6.371 Å, c = 4.269 Å
Tm ×4 at 0.0000 0.0000 0.0641; neighbours 8 O at 2.22–2.79 Å
B ×4 at 0.2500 0.8623 0.6303; neighbours 3 O at 1.36–1.38 Å
O ×8 at 0.1023 0.8295 0.4967; neighbours 1 B at 1.38 Å, 3 Tm at 2.29–2.79 Å
O ×4 at 0.2500 0.4266 0.4351; neighbours 1 B at 1.36 Å, 2 Tm at 2.22 Å
Volume 57.1 Å³ per formula unit, formation energy -16.89 eV per formula unit

U2B9O22
Space group P1 (No. 1), 33 atoms in the conventional cell
Cell: a = 6.415 Å, b = 6.472 Å, c = 10.852 Å, α = 73.84 °, β = 84.04 °, γ = 60.39 °
U ×1 at 0.1385 0.9893 0.7159; neighbours 8 O at 1.75–2.68 Å
U ×1 at 0.8525 0.0117 0.2840; neighbours 8 O at 1.76–2.62 Å
B ×1 at 0.5598 0.0541 0.7703; neighbours 4 O at 1.44–1.48 Å
B ×1 at 0.4395 0.9406 0.2368; neighbours 4 O at 1.45–1.47 Å
B ×1 at 0.8034 0.6420 0.7277; neighbours 3 O at 1.36 Å
B ×1 at 0.1899 0.3441 0.2823; neighbours 3 O at 1.36–1.37 Å
B ×1 at 0.2465 0.4484 0.7729; neighbours 4 O at 1.41–1.57 Å
B ×1 at 0.7561 0.5556 0.2132; neighbours 4 O at 1.45–1.50 Å
B ×1 at 0.6224 0.4144 0.6649; neighbours 4 O at 1.43–1.56 Å
B ×1 at 0.3753 0.5838 0.3175; neighbours 4 O at 1.40–1.69 Å
B ×1 at 0.5797 0.8870 0.0285; neighbours 3 O at 1.35–1.40 Å
O ×1 at 0.5869 0.8400 0.7355; neighbours 2 B at 1.36–1.46 Å, 1 U at 2.55 Å
O ×1 at 0.4092 0.1431 0.2854; neighbours 2 B at 1.36–1.46 Å, 1 U at 2.53 Å
O ×1 at 0.6008 0.0148 0.9051; neighbours 2 B at 1.40–1.44 Å
O ×1 at 0.4019 0.0183 0.0988; neighbours 2 B at 1.35–1.45 Å
O ×1 at 0.5874 0.5133 0.5156; neighbours 1 O at 1.31 Å, 1 B at 1.56 Å
O ×1 at 0.4315 0.4662 0.4775; neighbours 1 O at 1.31 Å, 1 B at 1.69 Å
O ×1 at 0.0055 0.6436 0.7557; neighbours 2 B at 1.37–1.42 Å, 1 U at 2.68 Å
O ×1 at 0.9892 0.3395 0.2573; neighbours 2 B at 1.36–1.46 Å, 1 U at 2.61 Å
O ×1 at 0.3970 0.5575 0.7169; neighbours 2 B at 1.44–1.45 Å, 1 U at 2.44 Å
O ×1 at 0.5892 0.4520 0.2595; neighbours 2 B at 1.40–1.50 Å, 1 U at 2.44 Å
O ×1 at 0.7089 0.1548 0.6978; neighbours 2 B at 1.43–1.46 Å, 1 U at 2.42 Å
O ×1 at 0.2832 0.8395 0.2984; neighbours 2 B at 1.41–1.46 Å, 1 U at 2.42 Å
O ×1 at 0.3368 0.3753 0.9152; neighbours 1 B at 1.57 Å
O ×1 at 0.7443 0.6479 0.0746; neighbours 2 B at 1.35–1.45 Å
O ×1 at 0.1388 0.9047 0.8841; neighbours 1 U at 1.75 Å
O ×1 at 0.8565 0.0794 0.1157; neighbours 1 U at 1.76 Å
O ×1 at 0.1511 0.0752 0.5479; neighbours 1 U at 1.76 Å
O ×1 at 0.8469 0.9375 0.4539; neighbours 1 U at 1.77 Å
O ×1 at 0.8187 0.4466 0.6939; neighbours 2 B at 1.37–1.45 Å, 1 U at 2.59 Å
O ×1 at 0.1743 0.5499 0.3049; neighbours 2 B at 1.37–1.44 Å, 1 U at 2.62 Å
O ×1 at 0.3040 0.2341 0.7369; neighbours 2 B at 1.41–1.48 Å, 1 U at 2.37 Å
O ×1 at 0.6913 0.7548 0.2726; neighbours 2 B at 1.46 Å, 1 U at 2.39 Å
Volume 375.9 Å³ per formula unit, formation energy -82.74 eV per formula unit


Relaxed crystal structures (±0.04 eV/atom)

### UBO3
Space group R3m (No. 160), 15 atoms in the conventional cell
Cell: a = 5.045 Å, c = 8.009 Å
U ×3 at 0.3333 0.6667 0.7181; neighbours 9 O at 2.41–2.66 Å
B ×3 at 0.3333 0.6667 0.2715; neighbours 3 O at 1.37 Å
O ×9 at 0.1773 0.8227 0.2813; neighbours 1 B at 1.37 Å, 3 U at 2.41–2.66 Å
Volume 58.8 Å³ per formula unit, formation energy -2.981 eV/atom
Same arrangement of atoms: AcBO3, ThBO3, NpBO3, PuBO3

---

### UB12O13
Space group P1 (No. 1), 26 atoms in the conventional cell
Cell: a = 6.522 Å, b = 6.540 Å, c = 8.785 Å, α = 110.55 °, β = 91.26 °, γ = 102.37 °
U ×1 at 0.6612 0.3834 0.1328; neighbours 6 O at 1.80–2.81 Å, 1 B at 2.96 Å
B ×1 at 0.7134 0.7904 0.4318; neighbours 4 B at 1.65–1.70 Å, 1 U at 2.96 Å
B ×1 at 0.5593 0.9398 0.3937; neighbours 6 B at 1.65–1.89 Å
B ×1 at 0.2054 0.5387 0.1530; neighbours 3 O at 1.37–1.40 Å
B ×1 at 0.4589 0.9065 0.2036; neighbours 2 O at 1.37 Å, 1 B at 1.70 Å
B ×1 at 0.5979 0.2318 0.5175; neighbours 2 O at 1.36–1.50 Å, 3 B at 1.75–2.01 Å
B ×1 at 0.3551 0.0022 0.5424; neighbours 2 O at 1.37–1.52 Å, 3 B at 1.68–2.01 Å
B ×1 at 0.6473 0.6205 0.5382; neighbours 2 O at 1.39–1.55 Å, 2 B at 1.68–1.80 Å
B ×1 at 0.9923 0.0153 0.5804; neighbours 2 O at 1.34–1.51 Å, 1 B at 1.66 Å
B ×1 at 0.6057 0.1241 0.7226; neighbours 2 O at 1.31–1.53 Å, 2 B at 1.81–1.82 Å
B ×1 at 0.5250 0.8490 0.5586; neighbours 6 B at 1.68–1.88 Å
B ×1 at 0.7606 0.0680 0.5508; neighbours 6 B at 1.66–1.88 Å
B ×1 at 0.8947 0.8417 0.7538; neighbours 2 O at 1.26 Å
O ×1 at 0.2780 0.7444 0.1329; neighbours 2 B at 1.37–1.40 Å
O ×1 at 0.6579 0.1720 0.8783; neighbours 1 B at 1.31 Å, 1 U at 2.17 Å
O ×1 at 0.5978 0.3900 0.4501; neighbours 2 B at 1.36–1.39 Å, 1 U at 2.81 Å
O ×1 at 0.1514 0.9826 0.4880; neighbours 2 B at 1.34–1.37 Å
O ×1 at 0.4643 0.2393 0.6553; neighbours 3 B at 1.50–1.53 Å
O ×1 at 0.7507 0.6635 0.7102; neighbours 2 B at 1.26–1.55 Å
O ×1 at 0.0380 0.0014 0.7456; neighbours 2 B at 1.27–1.51 Å
O ×1 at 0.6979 0.6165 0.0637; neighbours 1 U at 1.80 Å
O ×1 at 0.3488 0.4136 0.1564; neighbours 1 B at 1.37 Å, 1 U at 2.10 Å
O ×1 at 0.9991 0.4563 0.1682; neighbours 1 B at 1.37 Å, 1 U at 2.14 Å
O ×1 at 0.5538 0.0646 0.1418; neighbours 1 B at 1.37 Å, 1 U at 2.08 Å
O ×1 at 0.1176 0.4782 0.5207; neighbours 1 O at 1.21 Å
O ×1 at 0.1647 0.5250 0.6648; neighbours 1 O at 1.21 Å
Volume 340.8 Å³ per formula unit, formation energy -1.454 eV/atom

---

### VBO4
Space group I-4 (No. 82), 12 atoms in the conventional cell
Cell: a = 4.758 Å, c = 7.216 Å
V ×2 at 0.5000 0.0000 0.2500; neighbours 4 O at 1.70 Å
B ×2 at 0.0000 0.0000 0.5000; neighbours 4 O at 1.46 Å
O ×8 at 0.1093 0.2263 0.6158; neighbours 1 B at 1.46 Å, 1 V at 1.70 Å
Volume 81.7 Å³ per formula unit, formation energy -2.391 eV/atom
Same arrangement of atoms: GaPO4, BeSO4, BPO4